## Relaxed crystal structures (calculated, from a machine-learned potential, ±0.03 eV/atom)

Ba2MgW2O8
Space group Cm (No. 8), 26 atoms in the conventional cell
Cell: a = 15.339 Å, b = 3.985 Å, c = 5.779 Å, β = 95.22 °
Ba ×2 at 0.0968 0.0000 0.5030; neighbours 12 O at 2.60–3.59 Å
Ba ×2 at 0.4027 0.5000 0.9661; neighbours 12 O at 2.72–3.20 Å
Mg ×2 at 0.2341 0.0000 0.9330; neighbours 5 O at 1.92–2.18 Å
W ×2 at 0.3997 0.0000 0.4633; neighbours 6 O at 1.86–2.18 Å
W ×2 at 0.0942 0.5000 0.0207; neighbours 6 O at 1.80–2.10 Å
O ×2 at 0.0047 0.5000 0.7437; neighbours 2 W at 2.01–2.18 Å, 4 Ba at 2.87–2.91 Å
O ×2 at 0.1632 0.5000 0.2893; neighbours 1 W at 1.80 Å, 2 Ba at 2.60 Å
O ×2 at 0.0969 0.0000 0.0015; neighbours 2 W at 2.00 Å, 1 Mg at 2.18 Å, 3 Ba at 2.88–2.97 Å
O ×2 at 0.4073 0.5000 0.4656; neighbours 2 W at 2.00 Å, 3 Ba at 2.88–2.90 Å
O ×2 at 0.1953 0.5000 0.8367; neighbours 1 W at 1.96 Å, 2 Mg at 2.14 Å, 3 Ba at 3.07–3.20 Å
O ×2 at 0.3197 0.0000 0.1970; neighbours 1 W at 1.88 Å, 1 Mg at 1.92 Å, 2 Ba at 2.77 Å
O ×2 at 0.3253 0.0000 0.7000; neighbours 1 W at 1.86 Å, 1 Mg at 2.03 Å, 3 Ba at 2.72–3.59 Å
O ×2 at 0.4935 0.0000 0.2450; neighbours 2 W at 2.00–2.10 Å, 4 Ba at 2.85–2.88 Å
Volume 175.9 Å³ per formula unit, formation energy -2.621 eV/atom

---

Ba2MgW2O8
Space group C2/m (No. 12), 26 atoms in the conventional cell
Cell: a = 16.554 Å, b = 4.010 Å, c = 5.876 Å, β = 91.32 °
Ba ×4 at 0.6937 0.5000 0.2438; neighbours 8 O at 2.60–3.57 Å
Mg ×2 at 0.5000 0.5000 0.0000; neighbours 4 O at 1.99–2.00 Å
W ×4 at 0.9126 0.5000 0.2721; neighbours 6 O at 1.86–2.18 Å
O ×2 at 0.5000 0.0000 0.5000; neighbours 2 W at 1.95 Å
O ×4 at 0.6669 0.0000 0.9684; neighbours 1 W at 1.91 Å, 3 Ba at 2.61–2.65 Å
O ×4 at 0.5799 0.5000 0.7526; neighbours 1 Mg at 1.99 Å, 2 W at 2.01 Å, 2 Ba at 3.41–3.57 Å
O ×4 at 0.6693 0.0000 0.5162; neighbours 1 W at 1.86 Å, 3 Ba at 2.60–2.64 Å
O ×2 at 0.5000 0.0000 0.0000; neighbours 2 Mg at 2.00 Å, 2 W at 2.18 Å
Volume 195.0 Å³ per formula unit, formation energy -2.511 eV/atom

## Ba2JWO6 in Fm-3m (No. 225): J = Ce, Sm, Gd and Tb (±0.03 eV per atom)

compound	a (Å)	volume per formula unit (Å³)	J–O distance (Å)	formation energy (eV per formula unit)
Ba2CeWO6	8.538	155.6	2.31	-30.50
Ba2SmWO6	8.460	151.4	2.27	-30.84
Ba2GdWO6	8.426	149.6	2.25	-31.04
Ba2TbWO6	8.402	148.3	2.24	-31.22

## Relaxed crystal structures (±0.05 eV/atom)

Ba2MgMnWO6
Space group P1 (No. 1), 11 atoms in the conventional cell
Cell: a = 5.488 Å, b = 5.589 Å, c = 6.104 Å, α = 110.50 °, β = 107.20 °, γ = 96.26 °
Ba ×1; neighbours 8 O at 2.60–3.23 Å
Ba ×1; neighbours 9 O at 2.64–3.49 Å
Mg ×1; neighbours 5 O at 1.96–2.16 Å
Mn ×1; neighbours 4 O at 2.05–2.12 Å
W ×1; neighbours 6 O at 1.86–2.21 Å
O ×1; neighbours 1 Mg at 1.97 Å, 1 Mn at 2.11 Å, 1 W at 2.21 Å, 2 Ba at 2.60–2.66 Å
O ×1; neighbours 1 Mg at 2.00 Å, 1 Mn at 2.09 Å, 1 W at 2.13 Å, 3 Ba at 2.66–3.23 Å
O ×1; neighbours 1 Mg at 2.00 Å, 1 Mn at 2.05 Å, 1 W at 2.18 Å, 3 Ba at 2.60–3.17 Å
O ×1; neighbours 1 W at 1.93 Å, 1 Mg at 2.16 Å, 3 Ba at 2.85–2.99 Å
O ×1; neighbours 1 Mg at 1.96 Å, 1 Mn at 2.12 Å, 1 W at 2.14 Å, 2 Ba at 2.64–2.72 Å
O ×1; neighbours 1 W at 1.86 Å, 4 Ba at 2.86–3.49 Å
Volume 162.7 Å³ per formula unit, formation energy −2.418 eV/atom

ZnCu2O4
Space group C2/c (No. 15), 28 atoms in the conventional cell
Cell: a = 7.953 Å, b = 8.464 Å, c = 5.744 Å, β = 132.93 °
Zn ×4; neighbours 6 O at 2.03–2.11 Å
Cu ×4; neighbours 4 O at 1.90–1.93 Å
Cu ×4; neighbours 6 O at 1.88–2.04 Å
O ×8; neighbours 2 Cu at 1.88–1.90 Å, 2 Zn at 2.03 Å
O ×8; neighbours 3 Cu at 1.93–2.04 Å, 1 Zn at 2.11 Å
Volume 70.8 Å³ per formula unit, formation energy −0.730 eV/atom

NaMg6Al
Space group Amm2 (No. 38), 16 atoms in the conventional cell
Cell: a = 5.118 Å, b = 6.413 Å, c = 11.032 Å
Na ×2; neighbours 10 Mg at 3.17–3.20 Å, 2 Al at 3.21 Å
Mg ×4; neighbours 8 Mg at 3.13–3.24 Å, 2 Al at 3.16–3.22 Å, 2 Na at 3.18 Å
Mg ×4; neighbours 8 Mg at 3.11–3.30 Å, 2 Al at 3.12 Å, 2 Na at 3.17 Å
Mg ×2; neighbours 10 Mg at 3.14–3.24 Å, 2 Al at 3.17 Å
Mg ×2; neighbours 10 Mg at 3.13–3.23 Å, 2 Na at 3.18 Å
Al ×2; neighbours 10 Mg at 3.12–3.22 Å, 2 Na at 3.21 Å
Volume 181.0 Å³ per formula unit, formation energy 0.061 eV/atom

MgNi2InSbO6
Space group R3 (No. 146), 33 atoms in the conventional cell
Cell: a = 5.321 Å, c = 15.906 Å
Mg ×3; neighbours 6 O at 2.13 Å
In ×3; neighbours 6 O at 2.15–2.19 Å
Ni ×3; neighbours 3 O at 1.88 Å
Ni ×3; neighbours 6 O at 2.11–2.18 Å
Sb ×3; neighbours 3 O at 2.04 Å
O ×9; neighbours 2 Ni at 1.88–2.11 Å, 1 Mg at 2.13 Å, 1 In at 2.19 Å
O ×9; neighbours 1 Sb at 2.04 Å, 1 Mg at 2.13 Å, 1 In at 2.15 Å, 1 Ni at 2.18 Å
Volume 130.0 Å³ per formula unit, formation energy −1.597 eV/atom

BaSrSmFeO6
Space group F-43m (No. 216), 40 atoms in the conventional cell
Cell: a = 8.169 Å
Ba ×4; neighbours 12 O at 2.89 Å
Sr ×4; neighbours 12 O at 2.89 Å
Sm ×4; neighbours 6 O at 2.22 Å
Fe ×4; neighbours 6 O at 1.86 Å
O ×24; neighbours 1 Fe at 1.86 Å, 1 Sm at 2.22 Å, 2 Sr at 2.89 Å, 2 Ba at 2.89 Å
Volume 136.3 Å³ per formula unit, formation energy −2.666 eV/atom
Same arrangement of atoms: PrEuHfVO6, BaSrInNbO6, NaEuHfNbO6, NaTbEuSbO6

Rb2PdP2
Space group Cmcm (No. 63), 20 atoms in the conventional cell
Cell: a = 6.484 Å, b = 14.356 Å, c = 5.967 Å
Rb ×4; neighbours 2 Pd at 3.38 Å, 6 P at 3.38–3.50 Å, 9 Rb at 3.74–5.32 Å
Rb ×4; neighbours 6 P at 3.47–3.70 Å, 7 Rb at 3.74–5.32 Å, 4 Pd at 3.76 Å
P ×8; neighbours 1 P at 2.17 Å, 2 Pd at 2.41 Å, 6 Rb at 3.38–3.70 Å
Pd ×4; neighbours 4 P at 2.41 Å, 2 Pd at 2.98 Å, 6 Rb at 3.38–3.76 Å
Volume 138.9 Å³ per formula unit, formation energy −0.567 eV/atom

## Ba2QWO6 in Fm-3m (No. 225): Q = La, Pr, Nd and Dy (±0.03 eV per atom)

compound  a (Å)  volume per formula unit (Å³)  energy of formation (eV per formula unit)
Ba2LaWO6  8.602  159.1                         -30.16
Ba2PrWO6  8.527  155.0                         -30.48
Ba2NdWO6  8.506  153.9                         -30.61
Ba2DyWO6  8.380  147.1                         -31.40

## Crystal structures of BaMg6W (±1.2 kcal/mol)

A) P2/m, 206.1 Å³ per formula unit, energy above the lowest 0.0 kcal/mol
   Ba: 15 Mg at 3.43–4.03 Å, 2 W at 4.45 Å, 3 Ba at 4.82–5.25 Å
   Mg: 6 to 9 Mg at 2.74–3.50 Å, 1 to 2 W at 2.79–3.40 Å, 1 to 4 Ba at 3.43–4.03 Å
   W: 11 Mg at 2.79–3.40 Å, 2 Ba at 4.45 Å

B) P4/mmm, 192.9 Å³ per formula unit, energy above the lowest 9.8 kcal/mol
   Ba: 12 Mg at 3.36–3.48 Å, 2 Ba at 4.28 Å
   Mg: 6 to 8 Mg at 2.83–3.22 Å, 2 W at 2.93–3.36 Å, 2 Ba at 3.36–3.48 Å
   W: 12 Mg at 2.93–3.36 Å

## Crystal structures of W2CO (±0.6 kcal/mol)

A) Amm2, 44.8 Å³ per formula unit, relative energy 17.5 kcal/mol
   W: 2 O at 2.09 Å, 4 C at 2.18 Å, 6 W at 2.82–2.85 Å
   W: 2 O at 2.12 Å, 2 C at 2.14 Å, 6 W at 2.82–2.85 Å
   C: 6 W at 2.14–2.18 Å
   O: 4 W at 2.09–2.12 Å

B) R3m, 44.3 Å³ per formula unit, relative energy 0.0 kcal/mol
   W: 3 O at 2.09 Å, 3 C at 2.16 Å, 7 W at 2.80–2.86 Å
   W: 3 C at 2.17 Å, 1 O at 2.17 Å, 7 W at 2.80–2.86 Å
   C: 6 W at 2.16 Å
   O: 4 W at 2.09–2.17 Å

## LWC2 in Pnma (No. 62): L = Gd, Tb, Dy, Ho, Er and Tm (±0.05 eV/atom)

compound: GdWC2, TbWC2, DyWC2, HoWC2, ErWC2, TmWC2
a (Å): 5.725, 5.696, 5.680, 5.663, 5.648, 5.633
b (Å): 3.388, 3.356, 3.340, 3.325, 3.311, 3.298
c (Å): 10.816, 10.788, 10.768, 10.755, 10.739, 10.716
volume per formula unit (Å³): 52.5, 51.6, 51.1, 50.6, 50.2, 49.8
L–C distance (Å): 2.47, 2.45, 2.44, 2.43, 2.42, 2.41
formation energy from the elements (eV/atom): -0.322, -0.366, -0.386, -0.398, -0.411, -0.409

## Crystal structures of WC (±7 meV/atom)

A) Pm-3m, 19.8 Å³ per formula unit, energy above the lowest 919 meV/atom; a = 2.707 Å
   W (0.500, 0.500, 0.500): 8 C at 2.34 Å, 18 W at 2.71–3.83 Å
   C (0.000, 0.000, 0.000): 8 W at 2.34 Å

B) P-6m2, 20.7 Å³ per formula unit, energy above the lowest 0 meV/atom; a = 2.903 Å, c = 2.829 Å
   W (0.333, 0.667, 0.500): 6 C at 2.19 Å, 8 W at 2.83–2.90 Å
   C (0.000, 0.000, 0.000): 6 W at 2.19 Å

C) F-43m, 25.5 Å³ per formula unit, energy above the lowest 805 meV/atom; a = 4.673 Å
   W (0.250, 0.750, 0.750): 4 C at 2.02 Å, 12 W at 3.30 Å
   C (0.500, 0.500, 0.500): 4 W at 2.02 Å

D) Fm-3m, 20.6 Å³ per formula unit, energy above the lowest 461 meV/atom; a = 4.354 Å
   W (0.500, 0.000, 0.000): 6 C at 2.18 Å, 12 W at 3.08 Å
   C (0.500, 0.000, 0.500): 6 W at 2.18 Å